Crystal structures (calculated, machine-learned potential, ±3 kJ/mol per atom)

RbInBr3
Space group R-3 (No. 148), 30 atoms in the conventional cell
Cell: a = 8.228 Å, c = 18.124 Å
Rb ×6 at 0.3333 0.6667 0.9227; neighbours 9 Br at 3.42–4.19 Å
In ×3 at 0.3333 0.6667 0.1667; neighbours 6 Br at 2.67 Å
In ×3 at 0.3333 0.6667 0.6667; neighbours 6 Br at 3.15 Å
Br ×18 at 0.7096 0.7685 0.5841; neighbours 2 In at 2.67–3.15 Å, 3 Rb at 3.42–4.19 Å
Volume 177.1 Å³ per formula unit, formation energy -654 kJ/mol

---

Rb2ScInBr6
Space group Fm-3m (No. 225), 40 atoms in the conventional cell
Cell: a = 11.379 Å
Rb ×8 at 0.7500 0.7500 0.2500; neighbours 12 Br at 4.03 Å
Sc ×4 at 0.0000 0.0000 0.5000; neighbours 6 Br at 2.62 Å
In ×4 at 0.5000 0.5000 0.0000; neighbours 6 Br at 3.07 Å
Br ×24 at 0.7304 0.0000 0.0000; neighbours 1 Sc at 2.62 Å, 1 In at 3.07 Å, 4 Rb at 4.03 Å
Volume 368.4 Å³ per formula unit, formation energy -1652 kJ/mol

---

In5S5Br
Space group Pmn2_1 (No. 31), 22 atoms in the conventional cell
Cell: a = 3.910 Å, b = 9.025 Å, c = 14.856 Å
In ×2 at 0.5000 0.3854 0.4022; neighbours 6 S at 2.60–2.65 Å
In ×2 at 0.0000 0.1045 0.5267; neighbours 4 S at 2.53–2.60 Å, 2 Br at 2.87 Å
In ×2 at 0.0000 0.6854 0.3021; neighbours 3 S at 2.52–2.54 Å, 1 In at 2.73 Å, 2 Br at 3.60 Å
In ×2 at 0.0000 0.9780 0.2554; neighbours 3 S at 2.53–2.54 Å, 1 In at 2.73 Å
In ×2 at 0.0000 0.3614 0.1094; neighbours 7 S at 3.11–3.39 Å, 1 Br at 3.26 Å
S ×2 at 0.0000 0.1992 0.3615; neighbours 4 In at 2.54–2.65 Å
S ×2 at 0.0000 0.9322 0.6623; neighbours 5 In at 2.53–3.39 Å
S ×2 at 0.5000 0.2714 0.5647; neighbours 4 In at 2.53–3.38 Å
S ×2 at 0.0000 0.5595 0.4537; neighbours 5 In at 2.52–3.11 Å
S ×2 at 0.5000 0.5278 0.2503; neighbours 5 In at 2.54–3.23 Å
Br ×2 at 0.5000 0.9010 0.4584; neighbours 5 In at 2.87–3.60 Å
Volume 262.1 Å³ per formula unit, formation energy -773 kJ/mol

---

InSb2S4Br
Space group C2/m (No. 12), 32 atoms in the conventional cell
Cell: a = 20.074 Å, b = 3.840 Å, c = 11.585 Å, β = 119.49 °
In ×4 at 0.1633 0.5000 0.9327; neighbours 4 S at 2.54–2.58 Å, 2 Br at 2.80 Å
Sb ×4 at 0.2936 0.0000 0.4002; neighbours 5 S at 2.47–2.86 Å
Sb ×4 at 0.9527 0.0000 0.7176; neighbours 3 S at 2.47–2.57 Å
S ×4 at 0.1802 0.5000 0.3681; neighbours 3 Sb at 2.47–2.86 Å
S ×4 at 0.6023 0.5000 0.5261; neighbours 3 Sb at 2.47–2.65 Å
S ×4 at 0.7127 0.5000 0.8478; neighbours 3 In at 2.54–2.57 Å
S ×4 at 0.0358 0.5000 0.7108; neighbours 2 Sb at 2.57 Å, 1 In at 2.58 Å
Br ×4 at 0.8957 0.0000 0.9658; neighbours 2 In at 2.80 Å
Volume 194.3 Å³ per formula unit, formation energy -406 kJ/mol

---

InSb2Se4Br
Space group C2/m (No. 12), 32 atoms in the conventional cell
Cell: a = 20.739 Å, b = 3.975 Å, c = 11.900 Å, β = 118.59 °
In ×4 at 0.3365 0.0000 0.0615; neighbours 4 Se at 2.64–2.71 Å, 2 Br at 2.83 Å
Sb ×4 at 0.7966 0.5000 0.4055; neighbours 5 Se at 2.60–2.98 Å
Sb ×4 at 0.4522 0.5000 0.7236; neighbours 3 Se at 2.61–2.70 Å
Se ×4 at 0.9022 0.0000 0.4762; neighbours 3 Sb at 2.61–2.77 Å
Se ×4 at 0.3208 0.0000 0.6413; neighbours 3 Sb at 2.60–2.98 Å
Se ×4 at 0.5380 0.0000 0.7145; neighbours 1 In at 2.69 Å, 2 Sb at 2.70 Å
Se ×4 at 0.7874 0.0000 0.1564; neighbours 3 In at 2.64–2.71 Å
Br ×4 at 0.3951 0.5000 0.9668; neighbours 2 In at 2.83 Å
Volume 215.4 Å³ per formula unit, formation energy -376 kJ/mol

---

In5Se5Br
Space group Pmn2_1 (No. 31), 22 atoms in the conventional cell
Cell: a = 4.069 Å, b = 9.273 Å, c = 15.286 Å
In ×2 at 0.0000 0.3921 0.4046; neighbours 6 Se at 2.71–2.77 Å
In ×2 at 0.5000 0.1040 0.5246; neighbours 4 Se at 2.65–2.68 Å, 2 Br at 2.92 Å
In ×2 at 0.5000 0.6920 0.3026; neighbours 4 Se at 2.63–3.59 Å, 1 In at 2.74 Å
In ×2 at 0.5000 0.9761 0.2540; neighbours 3 Se at 2.65 Å, 1 In at 2.74 Å
In ×2 at 0.5000 0.3549 0.1098; neighbours 7 Se at 3.16–3.49 Å, 1 Br at 3.36 Å
Se ×2 at 0.5000 0.2034 0.3599; neighbours 4 In at 2.66–2.77 Å
Se ×2 at 0.5000 0.9253 0.6602; neighbours 5 In at 2.65–3.39 Å
Se ×2 at 0.0000 0.2748 0.5687; neighbours 5 In at 2.66–3.59 Å
Se ×2 at 0.5000 0.5710 0.4584; neighbours 5 In at 2.63–3.16 Å
Se ×2 at 0.0000 0.5308 0.2483; neighbours 5 In at 2.66–3.36 Å
Br ×2 at 0.0000 0.9064 0.4578; neighbours 3 In at 2.92–3.36 Å
Volume 288.4 Å³ per formula unit, formation energy -712 kJ/mol

---

InSnBr3
Space group P1 (No. 1), 80 atoms in the conventional cell
Cell: a = 11.836 Å, b = 11.861 Å, c = 17.618 Å, α = 89.89 °, β = 90.00 °, γ = 85.40 °
In: neighbours 6 to 8 Br at 2.91–3.65 Å
Sn: neighbours 6 to 7 Br at 2.67–3.60 Å
Br: neighbours 1 to 3 Sn at 2.67–3.60 Å, 1 to 4 In at 2.91–3.65 Å
Volume 154.1 Å³ per formula unit, formation energy -385 kJ/mol

---

InSn2Br5
Space group I4/mcm (No. 140), 32 atoms in the conventional cell
Cell: a = 8.228 Å, c = 14.168 Å
In ×4 at 0.0000 0.0000 0.2500; neighbours 10 Br at 3.47–3.54 Å
Sn ×8 at 0.8265 0.6735 0.5000; neighbours 8 Br at 2.76–3.38 Å
Br ×16 at 0.8399 0.3399 0.3612; neighbours 3 Sn at 2.76–3.38 Å, 2 In at 3.47 Å
Br ×4 at 0.5000 0.5000 0.5000; neighbours 4 Sn at 3.04 Å, 2 In at 3.54 Å
Volume 239.8 Å³ per formula unit, formation energy -638 kJ/mol